## Crystal structures (calculated, ±1.2 kcal/mol per atom)

LuScB2O6
Space group R-3 (No. 148), 30 atoms in the conventional cell
Cell: a = 4.825 Å, c = 15.662 Å
Lu ×3 at 0.6667 0.3333 0.8333
Sc ×3 at 0.0000 0.0000 0.0000
B ×6 at 0.0000 0.0000 0.7464
O ×18 at 0.7084 0.7217 0.7474
Volume 105.3 Å³ per formula unit, formation energy -792 kcal/mol
Same arrangement of atoms: YCrB2O6, MgCdC2O6, CaMgC2O6, MgFeC2O6

Lu2OsB6
Space group Pbam (No. 55), 36 atoms in the conventional cell
Cell: a = 8.997 Å, b = 11.338 Å, c = 3.573 Å
Lu ×4 at 0.3201 0.9139 0.5000
Lu ×4 at 0.9436 0.8735 0.5000
B ×4 at 0.5533 0.9339 0.0000
B ×4 at 0.7491 0.9206 0.0000
B ×4 at 0.7916 0.7656 0.0000
B ×4 at 0.6304 0.6844 0.0000
B ×4 at 0.9809 0.7129 0.0000
B ×4 at 0.6054 0.5292 0.0000
Os ×4 at 0.6374 0.8211 0.5000
Volume 91.1 Å³ per formula unit, formation energy -155 kcal/mol

## Polymorphs of BaCo4LuO7 (±8 kJ/mol)

a) Cc, 172.6 Å³ per formula unit, energy above the lowest 0.0 kJ/mol
   Ba: 12 O at 2.72–3.55 Å
   Lu: 6 O at 2.19–2.24 Å
   Co: 4 O at 1.84–1.99 Å
   O: 2 to 4 Co at 1.84–1.99 Å, 0 to 1 Lu at 2.19–2.24 Å, 0 to 2 Ba at 2.72–3.55 Å
b) P6_3mc, 174.9 Å³ per formula unit, energy above the lowest 14.6 kJ/mol
   Ba: 12 O at 2.91–3.35 Å
   Lu: 6 O at 2.18–2.25 Å
   Co: 4 O at 1.86–1.98 Å
   O: 2 to 4 Co at 1.86–1.98 Å, 0 to 1 Lu at 2.18–2.25 Å, 0 to 2 Ba at 2.91–3.35 Å